# Relaxed crystal structures (calculated, ±0.7 kcal/mol per atom)

### K2SBrCl6
Space group P1 (No. 1), 10 atoms in the conventional cell
Cell: a = 7.262 Å, b = 7.270 Å, c = 7.270 Å, α = 95.62 °, β = 116.84 °, γ = 116.70 °
K ×1 at 0.4930 0.2483 0.7437
K ×1 at 0.4954 0.7467 0.2458
S ×1 at 0.0013 0.5006 0.5012
Br ×1 at 0.0012 0.0004 0.0012
Cl ×1 at 0.0005 0.7125 0.2876
Cl ×1 at 0.4269 0.7138 0.7143
Cl ×1 at 0.5758 0.2875 0.2882
Cl ×1 at 0.0003 0.7478 0.7478
Cl ×1 at 0.0032 0.2536 0.2553
Cl ×1 at 0.0025 0.2889 0.7151
Volume 283.3 Å³ per formula unit, formation energy -199 kcal/mol

---

### La2BrClO2
Space group P4mm (No. 99), 6 atoms in the conventional cell
Cell: a = 4.111 Å, c = 7.118 Å
La ×1 at 0.0000 0.0000 0.1652
La ×1 at 0.5000 0.5000 0.8271
Br ×1 at 0.5000 0.5000 0.3730
Cl ×1 at 0.0000 0.0000 0.6394
O ×2 at 0.5000 0.0000 0.9976
Volume 120.3 Å³ per formula unit, formation energy -472 kcal/mol